Crystal structure (calculated, from a machine-learned potential, ±0.05 eV/atom)

### La5ZnPb3
Space group P6_3/mcm (No. 193), 18 atoms in the conventional cell
Cell: a = 9.710 Å, c = 6.801 Å
La ×6 at 0.7277 0.0000 0.7500; neighbours 2 Zn at 3.14 Å, 5 Pb at 3.26–3.55 Å, 10 La at 3.95–4.58 Å
La ×4 at 0.3333 0.6667 0.0000; neighbours 8 La at 3.40–3.95 Å, 6 Pb at 3.49 Å
Zn ×2 at 0.0000 0.0000 0.0000; neighbours 6 La at 3.14 Å
Pb ×6 at 0.3755 0.0000 0.7500; neighbours 9 La at 3.26–3.55 Å
Volume 277.7 Å³ per formula unit, formation energy -0.700 eV/atom